Crystal structures (computed, ±0.03 eV per atom)

### Na3ZnHf3P5SO24
Space group P1 (No. 1), 111 atoms in the conventional cell
Cell: a = 8.793 Å, b = 8.804 Å, c = 22.339 Å, α = 90.19 °, β = 90.08 °, γ = 119.92 °
Na: neighbours 5 to 8 O at 2.23–3.03 Å
Hf: neighbours 6 O at 1.98–2.18 Å
Zn: neighbours 5 to 6 O at 1.95–2.23 Å
P: neighbours 4 O at 1.48–1.56 Å
S: neighbours 4 O at 1.43–1.51 Å
O: neighbours 0 to 1 P at 1.48–1.56 Å, 0 to 1 Zn at 1.95–2.23 Å, 0 to 2 Na at 2.23–3.03 Å, 0 to 1 S at 1.43–1.51 Å, 0 to 1 Hf at 1.98–2.18 Å
Volume 499.6 Å³ per formula unit, formation energy −103.04 eV per formula unit

---

### Na5Zn2Hf2P5SO24
Space group P1 (No. 1), 117 atoms in the conventional cell
Cell: a = 8.860 Å, b = 8.874 Å, c = 21.789 Å, α = 89.76 °, β = 89.99 °, γ = 60.07 °
Na: neighbours 6 to 8 O at 2.28–3.02 Å
Hf: neighbours 6 O at 1.96–2.21 Å
Zn: neighbours 4 to 6 O at 1.94–2.32 Å
P: neighbours 4 O at 1.49–1.58 Å
S: neighbours 4 O at 1.44–1.50 Å
O: neighbours 0 to 1 S at 1.44–1.50 Å, 0 to 1 Zn at 1.94–2.32 Å, 0 to 3 Na at 2.28–3.02 Å, 0 to 1 P at 1.49–1.58 Å, 0 to 1 Hf at 1.96–2.21 Å
Volume 494.9 Å³ per formula unit, formation energy −102.07 eV per formula unit

---

### Na4Zn3HfP2S4O24
Space group P1 (No. 1), 114 atoms in the conventional cell
Cell: a = 8.743 Å, b = 8.748 Å, c = 21.832 Å, α = 90.34 °, β = 90.19 °, γ = 119.85 °
Na: neighbours 6 to 9 O at 2.26–3.04 Å
Hf: neighbours 6 O at 1.99–2.14 Å
Zn: neighbours 4 to 6 O at 1.94–2.31 Å
P: neighbours 4 O at 1.50–1.58 Å
S: neighbours 4 O at 1.44–1.51 Å
O: neighbours 0 to 1 S at 1.44–1.51 Å, 0 to 1 Zn at 1.94–2.31 Å, 0 to 3 Na at 2.26–3.04 Å, 0 to 1 P at 1.50–1.58 Å, 0 to 1 Hf at 1.99–2.14 Å
Volume 482.7 Å³ per formula unit, formation energy −82.35 eV per formula unit

---

### NaZn2Hf2PS5O24
Space group P1 (No. 1), 105 atoms in the conventional cell
Cell: a = 8.603 Å, b = 8.617 Å, c = 22.248 Å, α = 89.97 °, β = 89.79 °, γ = 60.12 °
Na: neighbours 6 O at 2.33–2.73 Å
Hf: neighbours 6 O at 1.97–2.13 Å
Zn: neighbours 6 O at 1.90–2.21 Å
P: neighbours 4 O at 1.49–1.58 Å
S: neighbours 4 O at 1.43–1.52 Å
O: neighbours 0 to 1 P at 1.49–1.58 Å, 0 to 1 Hf at 1.97–2.13 Å, 0 to 1 S at 1.43–1.52 Å, 0 to 1 Zn at 1.90–2.21 Å, 0 to 1 Na at 2.33–2.73 Å
Volume 476.7 Å³ per formula unit, formation energy −75.47 eV per formula unit

---

### Na2ZnHf3P4S2O24
Space group P1 (No. 1), 108 atoms in the conventional cell
Cell: a = 8.740 Å, b = 8.743 Å, c = 22.362 Å, α = 90.02 °, β = 90.04 °, γ = 119.94 °
Na: neighbours 6 O at 2.31–2.78 Å
Hf: neighbours 6 O at 1.96–2.20 Å
Zn: neighbours 5 to 6 O at 1.95–2.29 Å
P: neighbours 4 O at 1.48–1.55 Å
S: neighbours 4 O at 1.43–1.52 Å
O: neighbours 0 to 1 S at 1.43–1.52 Å, 0 to 1 Hf at 1.96–2.20 Å, 0 to 1 P at 1.48–1.55 Å, 0 to 1 Zn at 1.95–2.29 Å, 0 to 1 Na at 2.31–2.78 Å
Volume 493.6 Å³ per formula unit, formation energy −96.32 eV per formula unit

---

### NaZnHf3P3S3O24
Space group P1 (No. 1), 105 atoms in the conventional cell
Cell: a = 8.726 Å, b = 8.749 Å, c = 22.452 Å, α = 89.98 °, β = 89.80 °, γ = 60.11 °
Na: neighbours 6 O at 2.32–2.81 Å
Hf: neighbours 6 O at 1.97–2.16 Å
Zn: neighbours 6 O at 1.93–2.31 Å
P: neighbours 4 O at 1.49–1.55 Å
S: neighbours 4 O at 1.43–1.49 Å
O: neighbours 0 to 1 S at 1.43–1.49 Å, 0 to 1 Hf at 1.97–2.16 Å, 0 to 1 P at 1.49–1.55 Å, 0 to 1 Zn at 1.93–2.31 Å, 0 to 1 Na at 2.32–2.81 Å
Volume 495.3 Å³ per formula unit, formation energy −89.29 eV per formula unit